Crystal structure (computed, ±0.03 eV/atom)

Na3VBSiO7
Space group P2_1/m (No. 11), 26 atoms in the conventional cell
Cell: a = 5.207 Å, b = 6.519 Å, c = 8.781 Å, β = 91.27 °
Na ×2 at 0.2293 0.2500 0.5859; neighbours 6 O at 2.29–2.92 Å
Na ×4 at 0.7460 0.0063 0.7549; neighbours 7 O at 2.23–2.88 Å
V ×2 at 0.2116 0.7500 0.8385; neighbours 6 O at 1.83–2.06 Å
Si ×2 at 0.2793 0.2500 0.9265; neighbours 4 O at 1.61–1.64 Å
B ×2 at 0.2665 0.7500 0.5659; neighbours 3 O at 1.33–1.43 Å
O ×2 at 0.6773 0.2500 0.5808; neighbours 1 B at 1.33 Å, 4 Na at 2.23–2.87 Å
O ×2 at 0.0267 0.7500 0.6292; neighbours 1 B at 1.38 Å, 1 V at 2.06 Å, 3 Na at 2.29–2.49 Å
O ×2 at 0.4560 0.7500 0.6857; neighbours 1 B at 1.43 Å, 1 V at 1.87 Å, 3 Na at 2.32–2.92 Å
O ×2 at 0.5809 0.2500 0.9801; neighbours 1 Si at 1.63 Å, 1 V at 1.90 Å, 2 Na at 2.69 Å
O ×2 at 0.8916 0.7500 0.9194; neighbours 1 Si at 1.64 Å, 1 V at 1.83 Å, 2 Na at 2.33 Å
O ×4 at 0.2096 0.0522 0.8230; neighbours 1 Si at 1.61 Å, 1 V at 1.97 Å, 3 Na at 2.45–2.88 Å
Volume 149.0 Å³ per formula unit, formation energy -2.570 eV/atom